Polymorphs of Au3Br (calculated, machine-learned potential, ±7 meV/atom)

A) P6_3/mmc, 78.4 Å³ per formula unit, energy above the lowest 0 meV/atom
   Au: 4 Br at 3.03–3.16 Å
   Br: 12 Au at 3.03–3.16 Å
B) I4/mmm, 74.1 Å³ per formula unit, energy above the lowest 52 meV/atom
   Au: 4 Br at 2.97 Å
   Au: 4 Br at 2.96 Å
   Br: 12 Au at 2.96 Å